# Mixtures of solids and their lowest-energy products at 0 K (computed)

Bi2Te3 + ZnTe: no products of lower energy found
GeO2 + Fe2O3: no products of lower energy found
3 CF4 + 4 Ce = 3 C + 4 CeF3   -40.94 ± 0.4 eV

* * *

PmCl3 + Ir: no products of lower energy found
CuF2 + AsF3: no products of lower energy found
MgF2 + CF4: no products of lower energy found